Relaxed crystal structures (computed, ±4 kJ/mol per atom)

### Hf9Mo4O3
Space group P6_3/mmc (No. 194), 32 atoms in the conventional cell
Cell: a = 8.552 Å, c = 8.378 Å
Hf ×6 at 0.9060 0.4530 0.7500; neighbours 2 O at 2.21 Å, 2 Mo at 2.87 Å
Hf ×12 at 0.4108 0.2054 0.0630; neighbours 2 O at 2.30 Å, 4 Mo at 2.98–3.09 Å
Mo ×6 at 0.2188 0.1094 0.7500; neighbours 4 Mo at 2.65–2.81 Å, 8 Hf at 2.87–3.07 Å
Mo ×2 at 0.0000 0.0000 0.5000; neighbours 6 Mo at 2.65 Å, 6 Hf at 3.09 Å
O ×6 at 0.0000 0.5000 0.5000; neighbours 6 Hf at 2.21–2.30 Å
Volume 265.4 Å³ per formula unit, formation energy -1793 kJ/mol
Same arrangement of atoms: Hf9Re4O3, Zr9Re4O3, Zr9W4O3, Zr9Mo4O3

### CeP3O12
Space group P1 (No. 1), 16 atoms in the conventional cell
Cell: a = 5.555 Å, b = 6.824 Å, c = 6.960 Å, α = 63.93 °, β = 87.83 °, γ = 88.60 °
Ce ×1 at 0.4993 0.3088 0.3220; neighbours 9 O at 2.12–2.80 Å
P ×1 at 0.9728 0.5681 0.4799; neighbours 4 O at 1.48–1.59 Å
P ×1 at 0.0034 0.9373 0.5879; neighbours 4 O at 1.48–1.59 Å
P ×1 at 0.0221 0.4910 0.9276; neighbours 4 O at 1.48–1.59 Å
O ×1 at 0.9924 0.8136 0.4420; neighbours 2 P at 1.58 Å
O ×1 at 0.9686 0.7468 0.8232; neighbours 2 P at 1.59 Å
O ×1 at 0.0013 0.4332 0.7315; neighbours 2 P at 1.59 Å
O ×1 at 0.1829 0.5154 0.3725; neighbours 1 P at 1.48 Å, 1 Ce at 2.34 Å
O ×1 at 0.2471 0.0333 0.5593; neighbours 1 P at 1.49 Å, 1 Ce at 2.33 Å
O ×1 at 0.2719 0.4468 0.0037; neighbours 1 P at 1.48 Å, 1 Ce at 2.39 Å
O ×1 at 0.7282 0.5353 0.4215; neighbours 1 P at 1.48 Å, 1 Ce at 2.36 Å
O ×1 at 0.7948 0.0867 0.5521; neighbours 1 P at 1.48 Å, 1 Ce at 2.34 Å
O ×1 at 0.8214 0.3832 0.0826; neighbours 1 P at 1.48 Å, 1 Ce at 2.30 Å
O ×1 at 0.5003 0.7538 0.0373; neighbours 1 Ce at 2.80 Å
O ×1 at 0.5007 0.2406 0.7440; neighbours 1 Ce at 2.76 Å
O ×1 at 0.4930 0.0394 0.2462; neighbours 1 Ce at 2.12 Å
Volume 236.8 Å³ per formula unit, formation energy -2888 kJ/mol

### CuTiF6
Space group P-1 (No. 2), 8 atoms in the conventional cell
Cell: a = 4.983 Å, b = 5.077 Å, c = 5.279 Å, α = 62.47 °, β = 89.77 °, γ = 61.69 °
Ti ×1 at 0.5000 0.0000 0.5000; neighbours 6 F at 1.82–1.88 Å
Cu ×1 at 0.0000 0.0000 0.0000; neighbours 6 F at 1.92–2.19 Å
F ×2 at 0.1473 0.1107 0.2508; neighbours 1 Ti at 1.88 Å, 1 Cu at 1.92 Å
F ×2 at 0.2487 0.1186 0.7412; neighbours 1 Ti at 1.88 Å, 1 Cu at 1.92 Å
F ×2 at 0.3973 0.4529 0.2722; neighbours 1 Ti at 1.82 Å, 1 Cu at 2.19 Å
Volume 100.2 Å³ per formula unit, formation energy -2234 kJ/mol

### PuBr3
Space group Cmcm (No. 63), 16 atoms in the conventional cell
Cell: a = 4.091 Å, b = 12.651 Å, c = 9.079 Å
Pu ×4 at 0.5000 0.2419 0.7500; neighbours 8 Br at 2.88–3.11 Å
Br ×8 at 0.0000 0.3539 0.9348; neighbours 3 Pu at 3.00–3.11 Å
Br ×4 at 0.5000 0.4189 0.2500; neighbours 2 Pu at 2.88 Å
Volume 117.5 Å³ per formula unit, formation energy -772 kJ/mol